## Crystal structure (calculated, from a machine-learned potential, ±0.03 eV/atom)

Ag2MgO4
Space group Ama2 (No. 40), 28 atoms in the conventional cell
Cell: a = 9.187 Å, b = 10.632 Å, c = 3.375 Å
Mg ×4; neighbours 6 O at 2.04–2.44 Å
Ag ×8; neighbours 6 O at 1.96–2.72 Å
O ×8; neighbours 3 Ag at 1.96–2.72 Å, 1 Mg at 2.07 Å
O ×4; neighbours 2 Mg at 2.04–2.07 Å, 2 Ag at 2.06 Å
O ×4; neighbours 4 Ag at 1.98–2.69 Å, 2 Mg at 2.44 Å
Volume 82.4 Å³ per formula unit, formation energy -0.798 eV/atom

## Crystal structures

### Ag2MgO4
Space group P-1 (No. 2), 28 atoms in the conventional cell
Cell: a = 5.531 Å, b = 6.161 Å, c = 10.905 Å, α = 85.98 °, β = 87.42 °, γ = 85.84 °
Mg ×2; neighbours 5 O at 1.96–2.06 Å
Mg ×2; neighbours 5 O at 2.01–2.06 Å
Ag ×2; neighbours 4 O at 2.23–2.52 Å
Ag ×2; neighbours 4 O at 2.25–2.66 Å
Ag ×1; neighbours 4 O at 1.98–2.02 Å
Ag ×1; neighbours 4 O at 1.99–2.01 Å
Ag ×1; neighbours 6 O at 2.12–2.75 Å
Ag ×1; neighbours 6 O at 2.15–2.75 Å
O ×2; neighbours 1 Mg at 1.96 Å, 3 Ag at 1.98–2.23 Å
O ×2; neighbours 1 Mg at 1.98 Å, 3 Ag at 1.99–2.25 Å
O ×2; neighbours 3 Ag at 2.02–2.23 Å, 1 Mg at 2.04 Å
O ×2; neighbours 1 Mg at 2.01 Å, 3 Ag at 2.01–2.25 Å
O ×2; neighbours 1 O at 1.33 Å, 1 Mg at 2.06 Å, 1 Ag at 2.52 Å
O ×2; neighbours 1 O at 1.56 Å, 2 Mg at 1.99–2.03 Å, 1 Ag at 2.46 Å
O ×2; neighbours 1 O at 1.56 Å, 2 Mg at 2.01 Å, 2 Ag at 2.46–2.75 Å
O ×2; neighbours 1 O at 1.33 Å, 1 Mg at 2.06 Å, 2 Ag at 2.66–2.75 Å
Volume 92.4 Å³ per formula unit, formation energy -0.687 eV/atom

### Ag2MgO4
Space group P1 (No. 1), 42 atoms in the conventional cell
Cell: a = 6.088 Å, b = 6.439 Å, c = 14.456 Å, α = 83.91 °, β = 87.34 °, γ = 64.49 °
Mg ×1; neighbours 4 O at 1.99–2.16 Å
Mg ×1; neighbours 6 O at 2.00–2.15 Å
Mg ×1; neighbours 6 O at 2.00–2.18 Å
Mg ×1; neighbours 6 O at 2.00–2.12 Å
Mg ×1; neighbours 6 O at 2.04–2.10 Å
Mg ×1; neighbours 6 O at 2.06–2.12 Å
Ag ×1; neighbours 6 O at 1.99–2.56 Å
Ag ×1; neighbours 5 O at 2.07–2.61 Å
Ag ×1; neighbours 4 O at 1.98–2.04 Å
Ag ×1; neighbours 6 O at 1.97–2.35 Å
Ag ×1; neighbours 6 O at 1.99–2.60 Å
Ag ×1; neighbours 5 O at 2.00–2.66 Å
Ag ×1; neighbours 6 O at 2.03–2.07 Å
Ag ×1; neighbours 6 O at 1.98–2.63 Å
Ag ×1; neighbours 5 O at 2.00–2.58 Å
Ag ×1; neighbours 6 O at 2.01–2.13 Å
Ag ×1; neighbours 5 O at 2.07–2.60 Å
Ag ×1; neighbours 4 O at 2.12–2.29 Å
O ×1; neighbours 2 Ag at 2.01 Å, 2 Mg at 2.08–2.15 Å
O ×1; neighbours 1 Mg at 2.01 Å, 3 Ag at 2.01–2.56 Å
O ×1; neighbours 2 Ag at 2.04–2.08 Å, 2 Mg at 2.16–2.18 Å
O ×1; neighbours 1 Mg at 2.02 Å, 3 Ag at 2.06–2.35 Å
O ×1; neighbours 2 Ag at 1.99–2.07 Å, 2 Mg at 2.00–2.05 Å
O ×1; neighbours 3 Ag at 1.99–2.58 Å, 1 Mg at 2.09 Å
O ×1; neighbours 3 Ag at 2.00–2.60 Å, 1 Mg at 2.10 Å
O ×1; neighbours 2 Ag at 2.04–2.07 Å, 2 Mg at 2.13–2.15 Å
O ×1; neighbours 2 Ag at 2.03–2.11 Å, 2 Mg at 2.06–2.07 Å
O ×1; neighbours 3 Ag at 1.97–2.51 Å, 1 Mg at 2.00 Å
O ×1; neighbours 4 Ag at 2.03–2.60 Å, 1 Mg at 2.11 Å
O ×1; neighbours 2 Ag at 2.01 Å, 2 Mg at 2.03–2.12 Å
O ×1; neighbours 2 Ag at 2.00–2.02 Å, 2 Mg at 2.03–2.12 Å
O ×1; neighbours 4 Ag at 2.03–2.61 Å, 1 Mg at 2.12 Å
O ×1; neighbours 2 Ag at 2.04–2.12 Å, 2 Mg at 2.06 Å
O ×1; neighbours 2 Ag at 2.05–2.09 Å, 2 Mg at 2.10–2.12 Å
O ×1; neighbours 2 Mg at 1.99–2.06 Å, 2 Ag at 2.03–2.63 Å
O ×1; neighbours 3 Ag at 2.00–2.58 Å, 1 Mg at 2.10 Å
O ×1; neighbours 3 Ag at 2.00–2.66 Å, 1 Mg at 2.11 Å
O ×1; neighbours 2 Ag at 1.99–2.07 Å, 2 Mg at 2.00–2.04 Å
O ×1; neighbours 4 Ag at 2.07–2.22 Å
O ×1; neighbours 3 Ag at 2.00–2.21 Å, 1 Mg at 2.11 Å
O ×1; neighbours 3 Ag at 2.01–2.61 Å, 1 Mg at 2.06 Å
O ×1; neighbours 3 Ag at 1.98–2.29 Å, 1 Mg at 2.11 Å
Volume 84.8 Å³ per formula unit, formation energy -0.696 eV/atom

### Ag2MgP2O9
Space group Pnma (No. 62), 56 atoms in the conventional cell
Cell: a = 15.956 Å, b = 6.359 Å, c = 6.599 Å
Mg ×4; neighbours 4 O at 2.07–2.09 Å
Ag ×4; neighbours 6 O at 2.05–2.21 Å
Ag ×4; neighbours 6 O at 2.01–2.62 Å
P ×4; neighbours 4 O at 1.50–1.57 Å
P ×4; neighbours 4 O at 1.51–1.58 Å
O ×8; neighbours 1 P at 1.51 Å, 1 Mg at 2.07 Å, 1 Ag at 2.62 Å
O ×4; neighbours 1 P at 1.57 Å, 2 Ag at 2.07 Å
O ×4; neighbours 3 Ag at 2.01–2.07 Å
O ×4; neighbours 1 P at 1.58 Å, 1 Mg at 2.09 Å, 1 Ag at 2.10 Å
O ×8; neighbours 1 P at 1.53 Å, 1 Ag at 2.05 Å
O ×4; neighbours 1 P at 1.50 Å, 1 Ag at 2.14 Å
O ×4; neighbours 1 P at 1.57 Å, 1 Mg at 2.08 Å, 1 Ag at 2.21 Å
Volume 167.4 Å³ per formula unit, formation energy -1.563 eV/atom

### Ag14MgPb6O18
Space group P1 (No. 1), 39 atoms in the conventional cell
Cell: a = 8.496 Å, b = 8.753 Å, c = 8.886 Å, α = 73.23 °, β = 73.40 °, γ = 72.11 °
Mg ×1; neighbours 4 O at 1.93–2.06 Å
Ag ×1; neighbours 2 O at 2.11 Å
Ag ×1; neighbours 3 O at 2.12–2.75 Å
Ag ×1; neighbours 2 O at 2.10–2.11 Å
Ag ×1; neighbours 2 O at 2.13–2.14 Å
Ag ×1; neighbours 3 O at 2.27–2.31 Å
Ag ×1; neighbours 3 O at 2.23–2.33 Å
Ag ×1; neighbours 3 O at 2.30–2.32 Å
Ag ×1; neighbours 2 O at 2.21–2.47 Å, 1 Ag at 2.68 Å
Ag ×1; neighbours 3 O at 2.22–2.34 Å, 1 Ag at 2.68 Å
Ag ×1; neighbours 3 O at 2.32–2.43 Å
Ag ×1; neighbours 2 O at 2.17–2.22 Å
Ag ×1; neighbours 2 O at 2.13 Å
Ag ×1; neighbours 2 O at 2.10–2.12 Å
Ag ×1; neighbours 2 O at 2.10–2.12 Å
Pb ×1; neighbours 6 O at 2.17–2.30 Å
Pb ×1; neighbours 6 O at 2.19–2.25 Å
Pb ×1; neighbours 6 O at 2.25–3.02 Å
Pb ×1; neighbours 6 O at 2.19–2.21 Å
Pb ×1; neighbours 6 O at 2.14–2.49 Å
Pb ×1; neighbours 6 O at 2.14–2.26 Å
O ×1; neighbours 2 Ag at 2.11–2.43 Å, 2 Pb at 2.19–2.30 Å
O ×1; neighbours 2 Ag at 2.12–2.30 Å, 2 Pb at 2.20–2.22 Å
O ×1; neighbours 2 Ag at 2.12–2.34 Å, 2 Pb at 2.21–2.25 Å
O ×1; neighbours 2 Ag at 2.12–2.27 Å, 2 Pb at 2.17–2.33 Å
O ×1; neighbours 2 Ag at 2.11–2.28 Å, 2 Pb at 2.21 Å
O ×1; neighbours 2 Ag at 2.10–2.23 Å, 2 Pb at 2.22 Å
O ×1; neighbours 2 Ag at 2.16–2.33 Å, 2 Pb at 2.17–2.24 Å
O ×1; neighbours 1 Mg at 1.93 Å, 2 Ag at 2.13–2.47 Å, 2 Pb at 2.22–3.02 Å
O ×1; neighbours 2 Pb at 2.20 Å, 2 Ag at 2.21 Å
O ×1; neighbours 2 Pb at 2.14–2.17 Å, 1 Ag at 2.22 Å
O ×1; neighbours 1 Mg at 2.05 Å, 2 Ag at 2.17–2.30 Å, 2 Pb at 2.22–2.66 Å
O ×1; neighbours 2 Ag at 2.13–2.31 Å, 2 Pb at 2.16–2.25 Å
O ×1; neighbours 2 Ag at 2.14–2.32 Å, 2 Pb at 2.19 Å
O ×1; neighbours 1 Mg at 2.06 Å, 2 Pb at 2.14–2.68 Å, 2 Ag at 2.32–2.75 Å
O ×1; neighbours 2 Ag at 2.13–2.43 Å, 2 Pb at 2.20–2.26 Å
O ×1; neighbours 1 Mg at 1.97 Å, 1 Ag at 2.10 Å, 2 Pb at 2.19–2.49 Å
O ×1; neighbours 2 Ag at 2.10–2.26 Å, 2 Pb at 2.19–2.31 Å
O ×1; neighbours 2 Ag at 2.12–2.31 Å, 2 Pb at 2.15–2.23 Å
Volume 587.9 Å³ per formula unit, formation energy -0.581 eV/atom